## Crystal structures (computed, ±0.03 eV per atom)

CuPNO5
Space group P2_1/c (No. 14), 32 atoms in the conventional cell
Cell: a = 9.141 Å, b = 8.054 Å, c = 5.378 Å, β = 91.16 °
Cu ×4 at 0.0066 0.6814 0.0112; neighbours 4 O at 1.90–1.99 Å
P ×4 at 0.8164 0.5065 0.5752; neighbours 4 O at 1.52–1.57 Å
N ×4 at 0.5468 0.4072 0.7708; neighbours 1 O at 1.12 Å
O ×4 at 0.1661 0.8380 0.0478; neighbours 1 P at 1.52 Å, 1 Cu at 1.93 Å
O ×4 at 0.6490 0.5445 0.6053; neighbours 1 P at 1.57 Å
O ×4 at 0.8885 0.5056 0.8411; neighbours 1 P at 1.56 Å, 2 Cu at 1.95–1.99 Å
O ×4 at 0.8732 0.6483 0.4178; neighbours 1 P at 1.52 Å, 1 Cu at 1.90 Å
O ×4 at 0.4264 0.7744 0.7676; neighbours 1 N at 1.12 Å
Volume 99.0 Å³ per formula unit, formation energy -9.93 eV per formula unit

KNaCa2Si8O24
Space group P1 (No. 1), 72 atoms in the conventional cell
Cell: a = 6.765 Å, b = 6.921 Å, c = 22.848 Å, α = 89.87 °, β = 89.98 °, γ = 89.14 °
K: neighbours 10 O at 2.73–3.46 Å
Na: neighbours 6 O at 2.31–2.75 Å
Ca: neighbours 6 to 7 O at 2.22–3.13 Å
Si: neighbours 4 O at 1.57–1.66 Å
O: neighbours 0 to 2 Si at 1.57–1.66 Å, 0 to 1 K at 2.73–3.46 Å, 0 to 2 Ca at 2.22–3.13 Å, 0 to 1 Na at 2.31–2.75 Å, 0 to 1 O at 1.20 Å
Volume 534.9 Å³ per formula unit, formation energy -95.44 eV per formula unit